## Crystal structures of CuH6C4O8 (calculated, ±3 kcal/mol)

a) Pbca, 213.0 Å³ per formula unit, relative energy 4.4 kcal/mol; a = 7.479 Å, b = 8.414 Å, c = 13.538 Å
   Cu: 6 O at 1.96–2.37 Å
   H: 0 to 1 O at 0.99 Å, 0 to 1 C at 1.09 Å
   C: 1 H at 1.09 Å, 2 O at 1.22–1.32 Å
   O: 1 C at 1.22–1.32 Å, 0 to 1 Cu at 1.96–2.37 Å, 0 to 1 H at 0.99 Å
b) Pbca, 199.8 Å³ per formula unit, relative energy 0.0 kcal/mol; a = 7.824 Å, b = 8.460 Å, c = 12.073 Å
   Cu: 6 O at 1.94–2.43 Å
   H: 0 to 1 C at 1.09 Å, 0 to 1 O at 0.99 Å
   C: 1 H at 1.09 Å, 2 O at 1.22–1.31 Å
   O: 1 C at 1.22–1.31 Å, 0 to 1 Cu at 1.94–2.43 Å, 0 to 1 H at 0.99 Å

* * *

## Crystal structures of LiCu2C2O6 (±7 meV/atom)

a) P-1, 134.5 Å³ per formula unit, relative energy 2 meV/atom; a = 5.550 Å, b = 6.181 Å, c = 7.865 Å, α = 88.3 °, β = 86.0 °, γ = 89.1 °
   Li: 4 O at 1.92–1.95 Å
   Cu: 4 O at 1.88–2.32 Å, 1 Cu at 2.32–2.45 Å
   C: 3 O at 1.26–1.30 Å
   O: 1 C at 1.26–1.30 Å, 0 to 1 Li at 1.92–1.95 Å, 1 to 2 Cu at 1.88–2.32 Å

b) P-1, 108.0 Å³ per formula unit, relative energy 0 meV/atom; a = 4.730 Å, b = 4.813 Å, c = 5.740 Å, α = 106.7 °, β = 90.1 °, γ = 119.0 °
   Li: 6 O at 1.98–2.46 Å
   Cu: 4 O at 1.91–2.31 Å, 1 Cu at 2.40 Å
   C: 3 O at 1.25–1.32 Å
   O: 1 C at 1.25–1.32 Å, 1 to 2 Cu at 1.91–2.31 Å, 1 Li at 1.98–2.46 Å

* * *

## Relaxed crystal structures (±0.05 eV/atom)

### CuPtH12C4N8
Space group Pnma (No. 62), 104 atoms in the conventional cell
Cell: a = 14.623 Å, b = 7.065 Å, c = 10.265 Å
Cu ×4 at 0.6983 0.7500 0.6356; neighbours 5 N at 2.02–2.39 Å
H ×8 at 0.5853 0.5962 0.4770; neighbours 1 N at 1.02 Å
H ×8 at 0.6567 0.4332 0.5275; neighbours 1 N at 1.02 Å
H ×8 at 0.5699 0.4976 0.6193; neighbours 1 N at 1.02 Å
H ×8 at 0.7373 0.4870 0.8061; neighbours 1 N at 1.02 Å
H ×8 at 0.7853 0.4402 0.6657; neighbours 1 N at 1.02 Å
H ×8 at 0.8316 0.5944 0.7633; neighbours 1 N at 1.02 Å
Pt ×4 at 0.0089 0.7500 0.4881; neighbours 4 C at 1.97 Å
C ×4 at 0.8751 0.7500 0.4617; neighbours 1 N at 1.17 Å, 1 Pt at 1.97 Å
C ×4 at 0.0256 0.7500 0.2962; neighbours 1 N at 1.17 Å, 1 Pt at 1.99 Å
C ×4 at 0.1439 0.7500 0.5091; neighbours 1 N at 1.17 Å, 1 Pt at 1.99 Å
C ×4 at 0.9852 0.7500 0.6789; neighbours 1 N at 1.17 Å, 1 Pt at 1.99 Å
N ×4 at 0.7958 0.7500 0.4491; neighbours 1 C at 1.17 Å, 1 Cu at 2.39 Å
N ×4 at 0.0338 0.7500 0.1832; neighbours 1 C at 1.17 Å
N ×4 at 0.2237 0.7500 0.5107; neighbours 1 C at 1.17 Å
N ×4 at 0.9634 0.7500 0.7883; neighbours 1 C at 1.17 Å
N ×8 at 0.6187 0.5459 0.5570; neighbours 3 H at 1.02 Å, 1 Cu at 2.02 Å
N ×8 at 0.7705 0.5463 0.7291; neighbours 3 H at 1.02 Å, 1 Cu at 2.03 Å
Volume 265.1 Å³ per formula unit, formation energy -0.112 eV/atom

### CuH12C6N2S4
Space group C2/c (No. 15), 200 atoms in the conventional cell
Cell: a = 7.867 Å, b = 18.886 Å, c = 15.308 Å, β = 101.65 °
Cu ×8 at 0.5853 0.3788 0.3636; neighbours 5 S at 2.31–2.69 Å
H ×8 at 0.7866 0.4542 0.1133; neighbours 1 C at 1.09 Å
H ×8 at 0.4569 0.0179 0.1309; neighbours 1 C at 1.09 Å
H ×8 at 0.2420 0.0435 0.0800; neighbours 1 C at 1.09 Å
H ×8 at 0.3211 0.1111 0.3073; neighbours 1 C at 1.09 Å
H ×8 at 0.1339 0.1185 0.2203; neighbours 1 C at 1.09 Å
H ×8 at 0.3434 0.1311 0.1967; neighbours 1 C at 1.09 Å
H ×8 at 0.5891 0.1427 0.4711; neighbours 1 C at 1.09 Å
H ×8 at 0.3677 0.1283 0.4790; neighbours 1 C at 1.09 Å
H ×8 at 0.5361 0.1228 0.5756; neighbours 1 C at 1.09 Å
H ×8 at 0.3898 0.2965 0.6168; neighbours 1 C at 1.09 Å
H ×8 at 0.5446 0.2328 0.6697; neighbours 1 C at 1.09 Å
H ×8 at 0.3272 0.2066 0.6261; neighbours 1 C at 1.09 Å
C ×8 at 0.7326 0.4778 0.2691; neighbours 1 N at 1.32 Å, 2 S at 1.72 Å
C ×8 at 0.3194 0.0091 0.1299; neighbours 3 H at 1.09 Å, 1 N at 1.46 Å
C ×8 at 0.2692 0.1014 0.2369; neighbours 3 H at 1.09 Å, 1 N at 1.46 Å
C ×8 at 0.5095 0.2747 0.4758; neighbours 1 N at 1.32 Å, 2 S at 1.72 Å
C ×8 at 0.4929 0.1500 0.5122; neighbours 3 H at 1.09 Å, 1 N at 1.46 Å
C ×8 at 0.4316 0.2417 0.6163; neighbours 3 H at 1.09 Å, 1 N at 1.46 Å
S ×8 at 0.7288 0.3884 0.2455; neighbours 1 C at 1.73 Å, 2 Cu at 2.32–2.69 Å
S ×8 at 0.6650 0.4985 0.3659; neighbours 1 C at 1.72 Å, 1 Cu at 2.34 Å
S ×8 at 0.5009 0.3639 0.4984; neighbours 1 C at 1.72 Å, 1 Cu at 2.31 Å
S ×8 at 0.5620 0.2563 0.3744; neighbours 1 C at 1.72 Å, 1 Cu at 2.33 Å
N ×8 at 0.2798 0.0263 0.2166; neighbours 3 C at 1.32–1.46 Å
N ×8 at 0.4767 0.2251 0.5309; neighbours 3 C at 1.32–1.46 Å
Volume 278.4 Å³ per formula unit, formation energy -0.083 eV/atom

### CuH9C4NS4
Space group P-1 (No. 2), 76 atoms in the conventional cell
Cell: a = 9.287 Å, b = 10.487 Å, c = 11.269 Å, α = 67.64 °, β = 87.98 °, γ = 68.63 °
Cu ×2 at 0.8804 0.5127 0.9273; neighbours 4 S at 2.23–2.31 Å
Cu ×2 at 0.6274 0.4741 0.4461; neighbours 4 S at 2.22–2.41 Å
H ×2 at 0.9412 0.2203 0.5183; neighbours 1 C at 1.09 Å
H ×2 at 0.1058 0.0901 0.6356; neighbours 1 C at 1.10 Å
H ×2 at 0.9941 0.2651 0.6427; neighbours 1 C at 1.09 Å
H ×2 at 0.8584 0.0098 0.8947; neighbours 1 C at 1.09 Å
H ×2 at 0.9513 0.1393 0.8621; neighbours 1 C at 1.09 Å
H ×2 at 0.0561 0.9599 0.8611; neighbours 1 C at 1.10 Å
H ×2 at 0.8036 0.0575 0.5638; neighbours 1 C at 1.09 Å
H ×2 at 0.7774 0.9617 0.7263; neighbours 1 C at 1.09 Å
H ×2 at 0.9648 0.9088 0.6739; neighbours 1 C at 1.10 Å
H ×2 at 0.7029 0.9658 0.0863; neighbours 1 C at 1.09 Å
H ×2 at 0.5561 0.9123 0.1722; neighbours 1 C at 1.11 Å
H ×2 at 0.7497 0.8348 0.2489; neighbours 1 C at 1.09 Å
H ×2 at 0.5572 0.2205 0.0363; neighbours 1 C at 1.09 Å
H ×2 at 0.4889 0.2835 0.1608; neighbours 1 C at 1.09 Å
H ×2 at 0.4039 0.1770 0.1190; neighbours 1 C at 1.10 Å
H ×2 at 0.6597 0.9221 0.4222; neighbours 1 C at 1.09 Å
H ×2 at 0.4667 0.9928 0.3476; neighbours 1 C at 1.10 Å
H ×2 at 0.5402 0.1132 0.3780; neighbours 1 C at 1.09 Å
C ×2 at 0.7709 0.5556 0.6459; neighbours 3 S at 1.67–1.76 Å
C ×2 at 0.7435 0.4243 0.1946; neighbours 3 S at 1.68–1.75 Å
C ×2 at 0.9881 0.1752 0.6194; neighbours 3 H at 1.09 Å, 1 N at 1.45 Å
C ×2 at 0.9414 0.0513 0.8380; neighbours 3 H at 1.09 Å, 1 N at 1.45 Å
C ×2 at 0.8564 0.0035 0.6641; neighbours 3 H at 1.09 Å, 1 N at 1.45 Å
C ×2 at 0.6608 0.9363 0.1808; neighbours 3 H at 1.09–1.11 Å, 1 N at 1.45 Å
C ×2 at 0.5137 0.1914 0.1303; neighbours 3 H at 1.09 Å, 1 N at 1.45 Å
C ×2 at 0.5709 0.0192 0.3495; neighbours 3 H at 1.09 Å, 1 N at 1.45 Å
S ×2 at 0.8687 0.6614 0.0355; neighbours 1 S at 2.02 Å, 2 Cu at 2.29–2.31 Å
S ×2 at 0.7545 0.5900 0.1877; neighbours 1 C at 1.75 Å, 1 S at 2.02 Å
S ×2 at 0.7875 0.3590 0.0779; neighbours 1 C at 1.68 Å, 1 Cu at 2.25 Å
S ×2 at 0.6762 0.3354 0.3303; neighbours 1 C at 1.69 Å, 1 Cu at 2.22 Å
S ×2 at 0.6223 0.3345 0.6581; neighbours 1 S at 2.02 Å, 2 Cu at 2.29–2.41 Å
S ×2 at 0.7142 0.4175 0.7575; neighbours 1 C at 1.76 Å, 1 S at 2.02 Å
S ×2 at 0.8477 0.6402 0.7136; neighbours 1 C at 1.70 Å, 1 Cu at 2.23 Å
S ×2 at 0.7513 0.6053 0.4860; neighbours 1 C at 1.67 Å, 1 Cu at 2.25 Å
N ×2 at 0.8879 0.1100 0.7013; neighbours 3 C at 1.45 Å
N ×2 at 0.6287 0.0565 0.2242; neighbours 3 C at 1.45 Å
Volume 234.6 Å³ per formula unit, formation energy -0.051 eV/atom

### CuH12C5NS4
Space group Pbca (No. 61), 184 atoms in the conventional cell
Cell: a = 10.819 Å, b = 11.309 Å, c = 16.294 Å
Cu ×8 at 0.9347 0.1062 0.4913; neighbours 4 S at 2.27–2.38 Å
H ×8 at 0.5829 0.8928 0.2191; neighbours 1 C at 1.09 Å
H ×8 at 0.9207 0.7423 0.1729; neighbours 1 C at 1.09 Å
H ×8 at 0.6839 0.9549 0.6988; neighbours 1 C at 1.09 Å
H ×8 at 0.3752 0.3231 0.1857; neighbours 1 C at 1.09 Å
H ×8 at 0.2096 0.1623 0.8241; neighbours 1 C at 1.09 Å
H ×8 at 0.5083 0.6390 0.9347; neighbours 1 C at 1.09 Å
H ×8 at 0.1263 0.4529 0.4309; neighbours 1 C at 1.09 Å
H ×8 at 0.5244 0.4826 0.9204; neighbours 1 C at 1.09 Å
H ×8 at 0.9085 0.4820 0.7883; neighbours 1 C at 1.09 Å
H ×8 at 0.4675 0.1066 0.2940; neighbours 1 C at 1.09 Å
H ×8 at 0.1450 0.9789 0.1983; neighbours 1 C at 1.09 Å
H ×8 at 0.3771 0.8096 0.2319; neighbours 1 C at 1.09 Å
C ×8 at 0.9093 0.0317 0.2222; neighbours 3 H at 1.09 Å, 1 N at 1.49 Å
C ×8 at 0.8230 0.7515 0.4499; neighbours 3 S at 1.69–1.73 Å
C ×8 at 0.9673 0.5599 0.5920; neighbours 3 H at 1.09 Å, 1 N at 1.49 Å
C ×8 at 0.3813 0.6795 0.7982; neighbours 3 H at 1.09 Å, 1 N at 1.49 Å
C ×8 at 0.9115 0.4028 0.2854; neighbours 3 H at 1.09 Å, 1 N at 1.49 Å
S ×8 at 0.0302 0.2713 0.0818; neighbours 1 C at 1.69 Å, 1 Cu at 2.27 Å
S ×8 at 0.1181 0.0542 0.4213; neighbours 1 S at 2.05 Å, 2 Cu at 2.36 Å
S ×8 at 0.7722 0.3518 0.9064; neighbours 1 C at 1.71 Å, 1 Cu at 2.29 Å
S ×8 at 0.7442 0.1699 0.0295; neighbours 1 C at 1.73 Å, 1 S at 2.05 Å
N ×8 at 0.9614 0.5761 0.6827; neighbours 4 C at 1.49 Å
Volume 249.2 Å³ per formula unit, formation energy -0.126 eV/atom